# Crystal structures (computed, machine-learned potential, ±3 kJ/mol per atom)

### Sr2B5ClO9
Space group Pnn2 (No. 34), 68 atoms in the conventional cell
Cell: a = 11.253 Å, b = 11.353 Å, c = 6.472 Å
Sr ×4 at 0.7412 0.4730 0.8444; neighbours 7 O at 2.52–2.89 Å, 2 Cl at 2.95–3.00 Å
Sr ×4 at 0.9520 0.7478 0.0061; neighbours 7 O at 2.49–3.01 Å, 2 Cl at 2.94–3.06 Å
B ×4 at 0.9967 0.2481 0.4728; neighbours 3 O at 1.35 Å
B ×4 at 0.7340 0.0363 0.8074; neighbours 3 O at 1.35–1.38 Å
B ×4 at 0.7182 0.2065 0.0313; neighbours 4 O at 1.44–1.51 Å
B ×4 at 0.2971 0.1872 0.8483; neighbours 4 O at 1.46–1.48 Å
B ×4 at 0.3241 0.2732 0.2007; neighbours 4 O at 1.45–1.48 Å
Cl ×2 at 0.5000 0.0000 0.4013; neighbours 4 Sr at 2.94 Å
Cl ×2 at 0.5000 0.5000 0.6507; neighbours 4 Sr at 3.00–3.06 Å
O ×4 at 0.2665 0.0772 0.7446; neighbours 2 B at 1.35–1.46 Å, 1 Sr at 2.67 Å
O ×4 at 0.2634 0.3854 0.1523; neighbours 2 B at 1.38–1.48 Å, 2 Sr at 2.56–3.01 Å
O ×4 at 0.2302 0.6820 0.5701; neighbours 2 B at 1.47 Å, 2 Sr at 2.52–2.65 Å
O ×4 at 0.9253 0.2897 0.3193; neighbours 2 B at 1.36–1.48 Å, 1 Sr at 2.49 Å
O ×4 at 0.8192 0.2547 0.9194; neighbours 2 B at 1.45 Å, 2 Sr at 2.64–2.67 Å
O ×4 at 0.6146 0.2662 0.9278; neighbours 2 B at 1.37–1.51 Å, 2 Sr at 2.80–2.84 Å
O ×4 at 0.7755 0.7201 0.7528; neighbours 2 B at 1.44–1.47 Å, 2 Sr at 2.59–2.89 Å
O ×4 at 0.7087 0.0763 0.9997; neighbours 2 B at 1.36–1.50 Å, 1 Sr at 2.58 Å
O ×4 at 0.5475 0.7153 0.1588; neighbours 2 B at 1.35–1.48 Å, 1 Sr at 2.53 Å
Volume 206.7 Å³ per formula unit, formation energy -4921 kJ/mol

### Sr5B3ClO9
Space group C222_1 (No. 20), 72 atoms in the conventional cell
Cell: a = 9.967 Å, b = 14.140 Å, c = 7.381 Å
Sr ×4 at 0.7609 0.0000 0.0000; neighbours 7 O at 2.51–2.85 Å, 2 Cl at 3.10 Å
Sr ×8 at 0.1326 0.8719 0.9373; neighbours 6 O at 2.40–3.00 Å, 2 Cl at 2.87–3.18 Å
Sr ×4 at 0.5000 0.8656 0.7500; neighbours 8 O at 2.46–2.80 Å
Sr ×4 at 0.5000 0.1376 0.7500; neighbours 8 O at 2.56–2.83 Å
B ×8 at 0.6973 0.7122 0.4708; neighbours 3 O at 1.37–1.39 Å
B ×4 at 0.3698 0.0000 0.0000; neighbours 3 O at 1.37–1.39 Å
Cl ×4 at 0.5000 0.5519 0.7500; neighbours 6 Sr at 2.87–3.18 Å
O ×4 at 0.4909 0.0000 0.5000; neighbours 1 B at 1.39 Å, 5 Sr at 2.51–2.68 Å
O ×8 at 0.6462 0.1999 0.4872; neighbours 1 B at 1.38 Å, 3 Sr at 2.45–2.58 Å
O ×8 at 0.3036 0.0001 0.1632; neighbours 1 B at 1.37 Å, 5 Sr at 2.57–3.00 Å
O ×8 at 0.3824 0.3532 0.8857; neighbours 1 B at 1.37 Å, 3 Sr at 2.40–2.55 Å
O ×8 at 0.3308 0.8094 0.4904; neighbours 1 B at 1.39 Å, 4 Sr at 2.56–2.85 Å
Volume 260.0 Å³ per formula unit, formation energy -5546 kJ/mol

### Tb4BClO7
Space group P2_1/c (No. 14), 52 atoms in the conventional cell
Cell: a = 8.626 Å, b = 8.050 Å, c = 12.325 Å, β = 120.92 °
Tb ×4 at 0.2009 0.6261 0.2196; neighbours 6 O at 2.23–2.37 Å, 1 Cl at 3.09 Å
Tb ×4 at 0.5813 0.6181 0.9122; neighbours 7 O at 2.27–3.16 Å, 1 Cl at 2.95 Å
Tb ×4 at 0.4251 0.6382 0.5785; neighbours 7 O at 2.26–2.67 Å, 1 Cl at 3.25 Å
Tb ×4 at 0.8191 0.6138 0.2813; neighbours 5 O at 2.21–2.36 Å, 2 Cl at 2.88–3.18 Å
B ×4 at 0.1316 0.8689 0.4133; neighbours 3 O at 1.36 Å
Cl ×4 at 0.8860 0.8527 0.0347; neighbours 5 Tb at 2.88–3.25 Å
O ×4 at 0.4619 0.6223 0.4038; neighbours 4 Tb at 2.23–2.34 Å
O ×4 at 0.6927 0.6373 0.7759; neighbours 4 Tb at 2.27–2.34 Å
O ×4 at 0.3224 0.6176 0.7183; neighbours 4 Tb at 2.23–2.32 Å
O ×4 at 0.5709 0.6220 0.0922; neighbours 4 Tb at 2.21–2.32 Å
O ×4 at 0.2228 0.8874 0.5423; neighbours 1 B at 1.37 Å, 3 Tb at 2.29–2.54 Å
O ×4 at 0.0680 0.0037 0.3357; neighbours 1 B at 1.36 Å, 3 Tb at 2.28–3.16 Å
O ×4 at 0.1171 0.7116 0.3662; neighbours 1 B at 1.37 Å, 3 Tb at 2.36–2.67 Å
Volume 183.6 Å³ per formula unit, formation energy -4531 kJ/mol

### Tm4BClO7
Space group P2_1/c (No. 14), 52 atoms in the conventional cell
Cell: a = 8.441 Å, b = 7.923 Å, c = 12.024 Å, β = 119.62 °
Tm ×4 at 0.7037 0.6240 0.2216; neighbours 6 O at 2.20–2.32 Å, 1 Cl at 3.06 Å
Tm ×4 at 0.0754 0.6179 0.9082; neighbours 6 O at 2.22–2.31 Å, 1 Cl at 2.90 Å
Tm ×4 at 0.9296 0.6407 0.5798; neighbours 7 O at 2.23–2.65 Å, 1 Cl at 3.30 Å
Tm ×4 at 0.3198 0.6136 0.2804; neighbours 5 O at 2.17–2.32 Å, 2 Cl at 2.81–3.22 Å
B ×4 at 0.6307 0.8676 0.4134; neighbours 3 O at 1.36 Å
Cl ×4 at 0.3854 0.8430 0.0316; neighbours 5 Tm at 2.81–3.30 Å
O ×4 at 0.9628 0.6220 0.4032; neighbours 4 Tm at 2.20–2.28 Å
O ×4 at 0.1893 0.6383 0.7730; neighbours 4 Tm at 2.23–2.27 Å
O ×4 at 0.8192 0.6182 0.7165; neighbours 4 Tm at 2.19–2.28 Å
O ×4 at 0.0764 0.6201 0.0929; neighbours 4 Tm at 2.17–2.28 Å
O ×4 at 0.7281 0.8923 0.5433; neighbours 1 B at 1.37 Å, 3 Tm at 2.26–2.51 Å
O ×4 at 0.5584 0.9989 0.3303; neighbours 1 B at 1.36 Å, 2 Tm at 2.21–2.24 Å
O ×4 at 0.6182 0.7060 0.3691; neighbours 1 B at 1.37 Å, 3 Tm at 2.32–2.65 Å
Volume 174.8 Å³ per formula unit, formation energy -4572 kJ/mol

### B2PCl2
Space group Pbcn (No. 60), 80 atoms in the conventional cell
Cell: a = 22.552 Å, b = 5.974 Å, c = 12.304 Å
B ×8 at 0.4131 0.1126 0.8606; neighbours 3 B at 1.69–1.75 Å, 1 Cl at 1.75 Å, 1 P at 2.00 Å
B ×8 at 0.4004 0.8912 0.7705; neighbours 2 B at 1.74 Å, 1 Cl at 1.75 Å, 2 P at 2.01 Å
B ×8 at 0.3528 0.1187 0.7790; neighbours 3 B at 1.69–1.74 Å, 1 Cl at 1.75 Å, 1 P at 2.00 Å
B ×8 at 0.3427 0.0831 0.9179; neighbours 2 B at 1.74 Å, 1 Cl at 1.75 Å, 2 P at 2.01 Å
P ×8 at 0.3179 0.8246 0.8241; neighbours 3 B at 2.00 Å, 1 P at 2.22 Å
P ×8 at 0.3972 0.8171 0.9311; neighbours 3 B at 2.00–2.03 Å, 1 P at 2.22 Å
Cl ×8 at 0.4725 0.2940 0.8851; neighbours 1 B at 1.75 Å
Cl ×8 at 0.4390 0.7648 0.6636; neighbours 1 B at 1.75 Å
Cl ×8 at 0.3247 0.3079 0.6830; neighbours 1 B at 1.75 Å
Cl ×8 at 0.3013 0.2261 0.0166; neighbours 1 B at 1.75 Å
Volume 103.6 Å³ per formula unit, formation energy -257 kJ/mol

### RbZr6BCl15
Space group Pmma (No. 51), 92 atoms in the conventional cell
Cell: a = 18.527 Å, b = 13.954 Å, c = 9.756 Å
Rb ×4 at 0.2500 0.2491 0.8328; neighbours 10 Cl at 3.37–3.50 Å
Zr ×2 at 0.2500 0.5000 0.1074; neighbours 1 B at 2.28 Å, 5 Cl at 2.52–2.60 Å
Zr ×4 at 0.8840 0.0000 0.0828; neighbours 1 B at 2.30 Å, 5 Cl at 2.52–2.67 Å
Zr ×8 at 0.3393 0.3819 0.3404; neighbours 1 B at 2.34 Å, 5 Cl at 2.53–2.62 Å
Zr ×2 at 0.2500 0.5000 0.5748; neighbours 1 B at 2.28 Å, 5 Cl at 2.55–2.59 Å
Zr ×8 at 0.4702 0.1180 0.1600; neighbours 1 B at 2.34 Å, 5 Cl at 2.52–2.62 Å
B ×2 at 0.5000 0.0000 0.0000; neighbours 6 Zr at 2.30–2.34 Å
B ×2 at 0.2500 0.5000 0.3412; neighbours 6 Zr at 2.28–2.34 Å
Cl ×2 at 0.2500 0.0000 0.8162; neighbours 2 Zr at 2.67 Å, 2 Rb at 3.48 Å
Cl ×2 at 0.2500 0.5000 0.8408; neighbours 2 Zr at 2.59 Å, 2 Rb at 3.50 Å
Cl ×4 at 0.4425 0.5000 0.3402; neighbours 2 Zr at 2.53 Å
Cl ×4 at 0.5000 0.2544 0.0000; neighbours 2 Zr at 2.52 Å
Cl ×4 at 0.2500 0.2448 0.3470; neighbours 2 Zr at 2.53 Å
Cl ×8 at 0.4392 0.2494 0.3419; neighbours 2 Zr at 2.62 Å
Cl ×8 at 0.3398 0.1259 0.0829; neighbours 2 Zr at 2.52 Å, 1 Rb at 3.42 Å
Cl ×8 at 0.3458 0.3728 0.0808; neighbours 2 Zr at 2.52–2.54 Å, 1 Rb at 3.46 Å
Cl ×4 at 0.4344 0.0000 0.3440; neighbours 2 Zr at 2.52 Å
Cl ×8 at 0.3474 0.3727 0.6006; neighbours 2 Zr at 2.55 Å, 1 Rb at 3.37 Å
Cl ×8 at 0.9036 0.1289 0.2626; neighbours 2 Zr at 2.54 Å, 1 Rb at 3.43 Å
Volume 630.5 Å³ per formula unit, formation energy -4537 kJ/mol


# Crystal structures (±0.7 kcal/mol per atom)

BSe2Cl
Space group P1 (No. 1), 4 atoms in the conventional cell
Cell: a = 4.043 Å, b = 5.147 Å, c = 5.550 Å, α = 107.78 °, β = 95.07 °, γ = 100.51 °
B ×1 at 0.8000 0.1679 0.1693
Se ×1 at 0.6979 0.0705 0.8066
Se ×1 at 0.4670 0.8275 0.0932
Cl ×1 at 0.0351 0.4341 0.4309
Volume 106.8 Å³ per formula unit, formation energy -19 kcal/mol

Tb3BCl3
Space group I4_132 (No. 214), 56 atoms in the conventional cell
Cell: a = 10.830 Å
Tb ×24 at 0.1250 0.1109 0.3609
B ×8 at 0.1250 0.1250 0.1250
Cl ×24 at 0.6250 0.1173 0.1327
Volume 158.8 Å³ per formula unit, formation energy -278 kcal/mol
Same arrangement of atoms: La3SiBr3, Ca3SbI3, Y3BBr3, Gd3CCl3

Zr6BCl14
Space group Cmce (No. 64), 84 atoms in the conventional cell
Cell: a = 14.048 Å, b = 12.543 Å, c = 11.488 Å
Zr ×8 at 0.5000 0.6513 0.1108
Zr ×16 at 0.3809 0.5721 0.8823
B ×4 at 0.5000 0.5000 0.0000
Cl ×8 at 0.2541 0.5000 0.5000
Cl ×8 at 0.5000 0.8415 0.2374
Cl ×8 at 0.7500 0.3422 0.2500
Cl ×16 at 0.8753 0.5871 0.2486
Cl ×16 at 0.3752 0.2540 0.0076
Volume 506.1 Å³ per formula unit, formation energy -973 kcal/mol